Crystal structures (calculated, ±0.03 eV per atom)

CeBr3O7
Space group P-1 (No. 2), 22 atoms in the conventional cell
Cell: a = 6.715 Å, b = 7.301 Å, c = 8.824 Å, α = 90.28 °, β = 105.49 °, γ = 98.18 °
Ce ×2 at 0.0642 0.9397 0.8258; neighbours 6 O at 2.11–2.38 Å
Br ×2 at 0.7453 0.1368 0.4506; neighbours 1 O at 1.79 Å
Br ×2 at 0.5729 0.7540 0.9255; neighbours 2 O at 1.72 Å
Br ×2 at 0.0780 0.5630 0.1507; neighbours 1 O at 1.73 Å, 1 Br at 2.69 Å
O ×2 at 0.3861 0.1312 0.8936; neighbours 1 Br at 1.74 Å, 1 Ce at 2.33 Å
O ×2 at 0.3070 0.7300 0.8412; neighbours 1 Br at 1.72 Å, 1 Ce at 2.37 Å
O ×2 at 0.2305 0.3523 0.6031; neighbours 1 O at 1.21 Å
O ×2 at 0.4152 0.4045 0.6264; neighbours 1 O at 1.21 Å
O ×2 at 0.9989 0.8303 0.0342; neighbours 2 Ce at 2.13–2.23 Å
O ×2 at 0.8496 0.0296 0.6303; neighbours 1 Br at 1.79 Å, 1 Ce at 2.11 Å
O ×2 at 0.8616 0.6406 0.7604; neighbours 1 Br at 1.73 Å, 1 Ce at 2.38 Å
Volume 206.1 Å³ per formula unit, formation energy -8.16 eV per formula unit

Rb2CeTa6Br15O3
Space group P-31c (No. 163), 54 atoms in the conventional cell
Cell: a = 9.433 Å, c = 17.613 Å
Rb ×4 at 0.6667 0.3333 0.5444; neighbours 12 Br at 3.56–4.11 Å
Ce ×2 at 0.3333 0.6667 0.7500; neighbours 3 O at 2.47 Å, 6 Br at 3.27 Å
Ta ×12 at 0.1737 0.1907 0.6844; neighbours 1 O at 1.98 Å, 4 Br at 2.58–2.73 Å, 1 Ta at 2.74 Å
Br ×6 at 0.4301 0.2151 0.7500; neighbours 2 Ta at 2.58 Å, 2 Rb at 4.11 Å
Br ×12 at 0.9798 0.2051 0.5833; neighbours 2 Ta at 2.60 Å, 1 Rb at 3.77 Å
Br ×12 at 0.3991 0.4717 0.6136; neighbours 1 Ta at 2.73 Å, 1 Ce at 3.27 Å, 2 Rb at 3.56–3.59 Å
O ×6 at 0.6353 0.8177 0.7500; neighbours 2 Ta at 1.98 Å, 1 Ce at 2.47 Å
Volume 678.6 Å³ per formula unit, formation energy -45.23 eV per formula unit
Same arrangement of atoms: Rb2LaTa6Br15O3, K2LaTa6Br15O3